Crystal structure (computed, ±0.7 kcal/mol per atom)

### Cu2Cr3TaS8
Space group P-1 (No. 2), 28 atoms in the conventional cell
Cell: a = 3.450 Å, b = 11.338 Å, c = 12.254 Å, α = 89.68 °, β = 87.88 °, γ = 82.66 °
Ta ×2 at 0.8023 0.1420 0.6960; neighbours 6 S at 2.30–2.61 Å
Cr ×2 at 0.6984 0.1139 0.0707; neighbours 6 S at 2.39–2.50 Å
Cr ×2 at 0.2998 0.3879 0.5683; neighbours 6 S at 2.36–2.55 Å
Cr ×2 at 0.1291 0.3589 0.1991; neighbours 6 S at 2.31–2.72 Å
Cu ×2 at 0.1814 0.1705 0.3648; neighbours 4 S at 2.28–2.36 Å
Cu ×2 at 0.6091 0.3870 0.9860; neighbours 4 S at 2.24–2.37 Å
S ×2 at 0.4249 0.0132 0.6206; neighbours 2 Ta at 2.30–2.58 Å, 1 Cu at 2.35 Å
S ×2 at 0.5717 0.4883 0.1503; neighbours 2 Cu at 2.24–2.31 Å, 2 Cr at 2.31–2.36 Å
S ×2 at 0.7678 0.0317 0.8831; neighbours 3 Cr at 2.39–2.50 Å, 1 Ta at 2.61 Å
S ×2 at 0.2461 0.4707 0.3883; neighbours 4 Cr at 2.36–2.72 Å
S ×2 at 0.6715 0.2148 0.2424; neighbours 2 Cu at 2.32–2.36 Å, 3 Cr at 2.39–2.46 Å
S ×2 at 0.2803 0.2824 0.7520; neighbours 2 Ta at 2.33–2.55 Å, 1 Cr at 2.55 Å
S ×2 at 0.1476 0.2539 0.0273; neighbours 2 Cu at 2.31–2.37 Å, 3 Cr at 2.39–2.42 Å
S ×2 at 0.8710 0.2479 0.5209; neighbours 1 Cu at 2.28 Å, 2 Cr at 2.39–2.42 Å, 1 Ta at 2.47 Å
Volume 237.5 Å³ per formula unit, formation energy −237 kcal/mol

Crystal structure (±0.03 eV per atom)

### Na2Cl
Space group P4/mmm (No. 123), 6 atoms in the conventional cell
Cell: a = 3.477 Å, c = 12.928 Å
Na ×2; neighbours 4 Cl at 2.96 Å
Na ×1; neighbours 8 Cl at 3.01 Å
Na ×1; neighbours 4 Na at 3.48 Å
Cl ×2; neighbours 8 Na at 2.96–3.01 Å
Volume 78.2 Å³ per formula unit, formation energy −3.80 eV per formula unit